# Relaxed crystal structures (calculated, ±5 kJ/mol per atom)

### NaWSbO6
Space group Ima2 (No. 46), 36 atoms in the conventional cell
Cell: a = 7.113 Å, b = 10.014 Å, c = 7.532 Å
Na ×4 at 0.2500 0.7588 0.2658; neighbours 6 O at 2.53–2.60 Å
Sb ×4 at 0.0000 0.5000 0.5046; neighbours 6 O at 1.96 Å
W ×4 at 0.7500 0.7626 0.7174; neighbours 6 O at 1.74–2.26 Å
O ×8 at 0.5604 0.6308 0.6890; neighbours 1 W at 1.90 Å, 1 Sb at 1.96 Å, 1 Na at 2.54 Å
O ×4 at 0.7500 0.8185 0.4981; neighbours 2 W at 1.74–2.26 Å
O ×8 at 0.4389 0.1278 0.8159; neighbours 1 W at 1.89 Å, 1 Sb at 1.96 Å, 1 Na at 2.60 Å
O ×4 at 0.2500 0.9185 0.0043; neighbours 2 Sb at 1.96 Å, 2 Na at 2.53 Å
Volume 134.1 Å³ per formula unit, formation energy -1736 kJ/mol

---

### Sc2IrPd
Space group Fm-3m (No. 225), 16 atoms in the conventional cell
Cell: a = 6.469 Å
Sc ×8 at 0.7500 0.7500 0.7500; neighbours 4 Pd at 2.80 Å, 4 Ir at 2.80 Å, 6 Sc at 3.23 Å
Ir ×4 at 0.0000 0.5000 0.5000; neighbours 8 Sc at 2.80 Å, 6 Pd at 3.23 Å
Pd ×4 at 0.5000 0.5000 0.5000; neighbours 8 Sc at 2.80 Å, 6 Ir at 3.23 Å
Volume 67.7 Å³ per formula unit, formation energy -383 kJ/mol
Same arrangement of atoms: Fe2CoGa, Er2RuPd, VNi2Sn, CaErRh2

---

### Hg7P4Br6
Space group P2_1/c (No. 14), 34 atoms in the conventional cell
Cell: a = 6.029 Å, b = 19.718 Å, c = 7.544 Å, β = 104.33 °
Hg ×2 at 0.0000 0.0000 0.0000; neighbours 2 P at 2.41 Å, 2 Br at 3.28 Å
Hg ×4 at 0.4937 0.8633 0.0815; neighbours 2 P at 2.42 Å, 4 Br at 3.17–3.27 Å
Hg ×4 at 0.9090 0.7671 0.8099; neighbours 2 P at 2.41 Å, 3 Br at 2.96–3.23 Å
Hg ×4 at 0.2224 0.9123 0.4932; neighbours 1 P at 2.42 Å, 3 Br at 2.55–2.92 Å
P ×4 at 0.1456 0.8982 0.1656; neighbours 1 P at 2.19 Å, 3 Hg at 2.41–2.44 Å
P ×4 at 0.8740 0.8225 0.0861; neighbours 1 P at 2.19 Å, 3 Hg at 2.41–2.42 Å
Br ×4 at 0.4008 0.9805 0.7795; neighbours 4 Hg at 2.55–3.28 Å
Br ×4 at 0.3603 0.7878 0.6995; neighbours 5 Hg at 2.92–3.27 Å
Br ×4 at 0.8097 0.8892 0.5764; neighbours 2 Hg at 2.75–2.96 Å
Volume 434.4 Å³ per formula unit, formation energy -603 kJ/mol

---

### Mn3Pt
Space group Pm-3m (No. 221), 4 atoms in the conventional cell
Cell: a = 3.860 Å
Mn ×3 at 0.5000 0.0000 0.0000; neighbours 4 Pt at 2.73 Å, 8 Mn at 2.73 Å
Pt ×1 at 0.5000 0.5000 0.5000; neighbours 12 Mn at 2.73 Å
Volume 57.5 Å³ per formula unit, formation energy -115 kJ/mol
Same arrangement of atoms: CuAu3, ErPb3, CrIr3, AgAu3

* * *

# Relaxed crystal structure

### LaRh3Ni2
Space group P6/mmm (No. 191), 6 atoms in the conventional cell
Cell: a = 5.239 Å, c = 4.029 Å
La ×1 at 0.0000 0.0000 0.0000; neighbours 6 Ni at 3.02 Å, 12 Rh at 3.30 Å, 2 La at 4.03 Å
Ni ×2 at 0.6667 0.3333 0.0000; neighbours 6 Rh at 2.52 Å, 3 Ni at 3.02 Å, 3 La at 3.02 Å
Rh ×3 at 0.5000 0.5000 0.5000; neighbours 4 Ni at 2.52 Å, 4 Rh at 2.62 Å, 4 La at 3.30 Å
Volume 95.8 Å³ per formula unit, formation energy -193 kJ/mol
Same arrangement of atoms: DyCu3Ga2, ThMn3Ni2, UPd2Al3, TbCo3Ga2